## Relaxed crystal structure (calculated, ±0.07 eV per atom)

PaAu2Cd
Space group Fm-3m (No. 225), 16 atoms in the conventional cell
Cell: a = 6.915 Å
Pa ×4 at 0.0000 0.0000 0.0000; neighbours 8 Au at 2.99 Å, 6 Cd at 3.46 Å, 12 Pa at 4.89 Å
Cd ×4 at 0.0000 0.5000 0.0000; neighbours 8 Au at 2.99 Å, 6 Pa at 3.46 Å
Au ×8 at 0.7500 0.2500 0.2500; neighbours 4 Cd at 2.99 Å, 4 Pa at 2.99 Å
Volume 82.7 Å³ per formula unit, formation energy -1.56 eV per formula unit


## Relaxed crystal structures (±0.05 eV/atom)

### Na7Mg3NbP6O24
Space group P1 (No. 1), 123 atoms in the conventional cell
Cell: a = 8.847 Å, b = 8.851 Å, c = 21.443 Å, α = 89.60 °, β = 89.85 °, γ = 60.11 °
Na: neighbours 6 to 8 O at 2.25–3.05 Å
Mg: neighbours 6 O at 1.96–2.22 Å
Nb: neighbours 6 O at 1.89–2.06 Å
P: neighbours 4 O at 1.49–1.62 Å
O: neighbours 1 P at 1.49–1.62 Å, 0 to 1 Mg at 1.96–2.22 Å, 0 to 3 Na at 2.25–3.05 Å, 0 to 1 Nb at 1.89–2.06 Å
Volume 485.2 Å³ per formula unit, formation energy -2.719 eV/atom

---

### Ca2PtAu
Space group Amm2 (No. 38), 8 atoms in the conventional cell
Cell: a = 4.427 Å, b = 3.958 Å, c = 10.775 Å
Ca ×2 at 0.0000 0.0000 0.7342; neighbours 3 Au at 3.03–3.07 Å, 4 Pt at 3.04 Å, 8 Ca at 3.76–3.96 Å
Ca ×2 at 0.5000 0.5000 0.5166; neighbours 3 Pt at 3.02–3.09 Å, 4 Au at 3.05 Å, 8 Ca at 3.76–3.96 Å
Pt ×2 at 0.5000 0.5000 0.7965; neighbours 2 Au at 2.78 Å, 7 Ca at 3.02–3.09 Å
Au ×2 at 0.0000 0.0000 0.4526; neighbours 2 Pt at 2.78 Å, 7 Ca at 3.03–3.07 Å
Volume 94.4 Å³ per formula unit, formation energy -0.727 eV/atom

---

### Mg5Sn
Space group Cm (No. 8), 12 atoms in the conventional cell
Cell: a = 11.700 Å, b = 3.249 Å, c = 7.484 Å, β = 105.85 °
Mg ×2 at 0.0007 0.0000 0.9994; neighbours 10 Mg at 3.16–3.25 Å, 2 Sn at 3.18 Å
Mg ×2 at 0.1694 0.5000 0.3330; neighbours 9 Mg at 3.13–3.25 Å, 3 Sn at 3.17 Å
Mg ×2 at 0.0538 0.0000 0.6078; neighbours 2 Sn at 3.12 Å, 10 Mg at 3.14–3.25 Å
Mg ×2 at 0.3306 0.0000 0.6692; neighbours 11 Mg at 3.14–3.25 Å, 1 Sn at 3.18 Å
Mg ×2 at 0.2209 0.5000 0.9444; neighbours 10 Mg at 3.13–3.25 Å, 2 Sn at 3.19 Å
Sn ×2 at 0.3913 0.0000 0.2796; neighbours 10 Mg at 3.12–3.19 Å, 2 Sn at 3.25 Å
Volume 136.8 Å³ per formula unit, formation energy -0.046 eV/atom

---

### NaCeSe2
Space group R-3m (No. 166), 12 atoms in the conventional cell
Cell: a = 4.282 Å, c = 20.582 Å
Na ×3 at 0.6667 0.3333 0.8333; neighbours 6 Se at 3.05 Å
Ce ×3 at 0.0000 0.0000 0.0000; neighbours 6 Se at 2.97 Å
Se ×6 at 0.0000 0.0000 0.7466; neighbours 3 Ce at 2.97 Å, 3 Na at 3.05 Å
Volume 109.0 Å³ per formula unit, formation energy -1.969 eV/atom
Same arrangement of atoms: YZrS2, In2AsTe, SmGdS2, LiYbS2

---

### PrH2
Space group Fm-3m (No. 225), 12 atoms in the conventional cell
Cell: a = 5.461 Å
Pr ×4 at 0.0000 0.5000 0.0000; neighbours 8 H at 2.36 Å
H ×8 at 0.7500 0.7500 0.7500; neighbours 4 Pr at 2.36 Å
Volume 40.7 Å³ per formula unit, formation energy -0.680 eV/atom
Same arrangement of atoms: BaF2, Na2S, UO2, RuO2

---

### BaPtH8C4N4O4
Space group C2/c (No. 15), 88 atoms in the conventional cell
Cell: a = 12.225 Å, b = 13.879 Å, c = 6.394 Å, β = 108.48 °
Ba ×4 at 0.5000 0.8680 0.7500; neighbours 6 O at 2.83–2.87 Å, 4 N at 2.93–3.00 Å
H ×8 at 0.6108 0.0954 0.8422; neighbours 1 O at 0.98 Å
H ×8 at 0.6708 0.0397 0.0529; neighbours 1 O at 0.97 Å
H ×8 at 0.7211 0.1926 0.7030; neighbours 1 O at 0.97 Å
H ×8 at 0.6244 0.2429 0.7638; neighbours 1 O at 0.97 Å
Pt ×4 at 0.0000 0.0000 0.5000; neighbours 4 C at 1.98 Å, 2 Pt at 3.20 Å
C ×8 at 0.8449 0.0606 0.4184; neighbours 1 N at 1.17 Å, 1 Pt at 1.99 Å
C ×8 at 0.5676 0.6310 0.5461; neighbours 1 N at 1.17 Å, 1 Pt at 1.98 Å
N ×8 at 0.7549 0.0978 0.3730; neighbours 1 C at 1.17 Å, 1 Ba at 3.00 Å
N ×8 at 0.6034 0.7096 0.5741; neighbours 1 C at 1.17 Å, 1 Ba at 2.93 Å
O ×8 at 0.5958 0.0484 0.9439; neighbours 2 H at 0.97 Å, 2 Ba at 2.83–2.87 Å
O ×8 at 0.6387 0.1896 0.6785; neighbours 2 H at 0.97 Å, 1 Ba at 2.84 Å
Volume 257.2 Å³ per formula unit, formation energy -0.728 eV/atom

---

### NaTlSe2
Space group I4/mcm (No. 140), 16 atoms in the conventional cell
Cell: a = 7.629 Å, c = 6.858 Å
Na ×4 at 0.5000 0.5000 0.2500; neighbours 8 Se at 3.26 Å
Tl ×4 at 0.5000 0.0000 0.2500; neighbours 8 Se at 2.66–3.77 Å
Se ×8 at 0.1884 0.6884 0.5000; neighbours 4 Tl at 2.66–3.77 Å, 4 Na at 3.26 Å
Volume 99.8 Å³ per formula unit, formation energy -0.667 eV/atom

---

### VH4As2O9
Space group Iba2 (No. 45), 64 atoms in the conventional cell
Cell: a = 9.072 Å, b = 9.106 Å, c = 8.028 Å
V ×4 at 0.5000 0.5000 0.0474; neighbours 6 O at 1.60–2.41 Å
As ×8 at 0.7190 0.7795 0.5004; neighbours 4 O at 1.65–1.72 Å
H ×8 at 0.9644 0.6726 0.1863; neighbours 1 O at 0.98 Å
H ×8 at 0.6781 0.9633 0.3164; neighbours 1 O at 0.98 Å
O ×8 at 0.8981 0.8109 0.5095; neighbours 1 As at 1.65 Å, 1 V at 1.98 Å
O ×8 at 0.6857 0.3987 0.9900; neighbours 1 As at 1.65 Å, 1 V at 1.98 Å
O ×8 at 0.1384 0.3573 0.1730; neighbours 1 H at 0.98 Å, 1 As at 1.72 Å
O ×8 at 0.3572 0.1375 0.3284; neighbours 1 H at 0.98 Å, 1 As at 1.72 Å
O ×4 at 0.5000 0.5000 0.2471; neighbours 2 V at 1.60–2.41 Å
Volume 165.8 Å³ per formula unit, formation energy -1.529 eV/atom